Crystal structures (computed, from a machine-learned potential, ±0.05 eV/atom)

### NaLi3Al2Ti2P6O24
Space group P1 (No. 1), 38 atoms in the conventional cell
Cell: a = 8.267 Å, b = 8.299 Å, c = 8.566 Å, α = 61.08 °, β = 61.39 °, γ = 60.14 °
Na ×1 at 0.0054 0.9994 0.0028; neighbours 6 O at 2.43–2.57 Å
Li ×1 at 0.5466 0.2982 0.4177; neighbours 5 O at 1.96–2.35 Å
Li ×1 at 0.8332 0.5720 0.3472; neighbours 5 O at 2.00–2.48 Å
Li ×1 at 0.3263 0.7223 0.4299; neighbours 5 O at 2.02–2.25 Å
Ti ×1 at 0.3702 0.3551 0.9103; neighbours 6 O at 1.88–1.94 Å
Ti ×1 at 0.1508 0.1379 0.5663; neighbours 6 O at 1.90–1.96 Å
Al ×1 at 0.8598 0.8505 0.4362; neighbours 6 O at 1.84–1.96 Å
Al ×1 at 0.6527 0.6387 0.0643; neighbours 6 O at 1.82–1.94 Å
P ×1 at 0.2609 0.5314 0.2448; neighbours 4 O at 1.51–1.55 Å
P ×1 at 0.4759 0.0245 0.7485; neighbours 4 O at 1.49–1.55 Å
P ×1 at 0.9709 0.2453 0.2390; neighbours 4 O at 1.52–1.55 Å
P ×1 at 0.0358 0.7443 0.7501; neighbours 4 O at 1.50–1.55 Å
P ×1 at 0.5481 0.9544 0.2448; neighbours 4 O at 1.51–1.55 Å
P ×1 at 0.7559 0.4667 0.7451; neighbours 4 O at 1.49–1.55 Å
O ×1 at 0.0540 0.6844 0.2772; neighbours 1 P at 1.53 Å, 1 Al at 1.96 Å, 1 Li at 2.16 Å, 1 Na at 2.54 Å
O ×1 at 0.2810 0.3339 0.4077; neighbours 1 P at 1.55 Å, 1 Ti at 1.96 Å, 1 Li at 2.10 Å
O ×1 at 0.3042 0.0134 0.7311; neighbours 1 P at 1.55 Å, 1 Ti at 1.91 Å, 1 Na at 2.46 Å
O ×1 at 0.4068 0.5983 0.2394; neighbours 1 P at 1.54 Å, 1 Al at 1.94 Å, 2 Li at 2.02–2.24 Å
O ×1 at 0.5139 0.8718 0.9264; neighbours 1 P at 1.49 Å, 1 Al at 1.82 Å
O ×1 at 0.7024 0.5033 0.9211; neighbours 1 P at 1.49 Å, 1 Al at 1.82 Å
O ×1 at 0.6517 0.0136 0.5702; neighbours 1 P at 1.53 Å, 1 Al at 1.84 Å, 1 Li at 2.02 Å
O ×1 at 0.4131 0.2345 0.7439; neighbours 1 P at 1.54 Å, 1 Ti at 1.92 Å, 1 Li at 2.35 Å
O ×1 at 0.9826 0.0420 0.2763; neighbours 1 P at 1.52 Å, 1 Al at 1.90 Å, 1 Na at 2.44 Å
O ×1 at 0.7644 0.3937 0.2350; neighbours 1 P at 1.53 Å, 1 Al at 1.92 Å, 2 Li at 1.96–2.48 Å
O ×1 at 0.8860 0.6862 0.9337; neighbours 1 P at 1.50 Å, 1 Al at 1.84 Å
O ×1 at 0.0205 0.7480 0.5779; neighbours 1 P at 1.52 Å, 1 Al at 1.84 Å, 1 Li at 2.17 Å
O ×1 at 0.9976 0.2670 0.3948; neighbours 1 P at 1.55 Å, 1 Ti at 1.95 Å, 1 Li at 2.13 Å
O ×1 at 0.1276 0.2998 0.0554; neighbours 1 P at 1.52 Å, 1 Ti at 1.94 Å
O ×1 at 0.2472 0.6046 0.7455; neighbours 1 P at 1.54 Å, 1 Ti at 1.94 Å, 1 Li at 2.25 Å
O ×1 at 0.0242 0.9489 0.7206; neighbours 1 P at 1.55 Å, 1 Ti at 1.90 Å, 1 Na at 2.57 Å
O ×1 at 0.6102 0.7478 0.2405; neighbours 1 P at 1.54 Å, 1 Al at 1.93 Å, 2 Li at 2.00–2.17 Å
O ×1 at 0.3554 0.9699 0.4119; neighbours 1 P at 1.55 Å, 1 Ti at 1.96 Å, 1 Li at 2.11 Å
O ×1 at 0.3138 0.4971 0.0652; neighbours 1 P at 1.51 Å, 1 Ti at 1.93 Å
O ×1 at 0.5066 0.1145 0.0672; neighbours 1 P at 1.51 Å, 1 Ti at 1.92 Å
O ×1 at 0.6117 0.3943 0.7565; neighbours 1 P at 1.53 Å, 1 Ti at 1.88 Å
O ×1 at 0.7129 0.9658 0.2680; neighbours 1 P at 1.52 Å, 1 Al at 1.91 Å, 1 Na at 2.43 Å
O ×1 at 0.7608 0.6455 0.5683; neighbours 1 P at 1.52 Å, 1 Al at 1.87 Å, 1 Li at 2.00 Å
O ×1 at 0.9586 0.3000 0.7193; neighbours 1 P at 1.55 Å, 1 Ti at 1.91 Å, 1 Na at 2.52 Å
Volume 423.6 Å³ per formula unit, formation energy -2.850 eV/atom

### NaBaTbWO6
Space group F-43m (No. 216), 40 atoms in the conventional cell
Cell: a = 8.305 Å
Ba ×4 at 0.7500 0.2500 0.7500; neighbours 12 O at 2.94 Å
Na ×4 at 0.2500 0.2500 0.7500; neighbours 12 O at 2.94 Å
Tb ×4 at 0.0000 0.0000 0.5000; neighbours 6 O at 2.24 Å
W ×4 at 0.0000 0.5000 0.5000; neighbours 6 O at 1.92 Å
O ×24 at 0.7692 0.0000 0.0000; neighbours 1 W at 1.92 Å, 1 Tb at 2.24 Å, 2 Na at 2.94 Å, 2 Ba at 2.94 Å
Volume 143.2 Å³ per formula unit, formation energy -2.911 eV/atom
Same arrangement of atoms: KSrLaSeO6, BaSrGdBiO6, SrCaCeTiO6, KEuBiNbO6

### Be17Hf2
Space group P6_3/mmc (No. 194), 38 atoms in the conventional cell
Cell: a = 7.455 Å, c = 7.271 Å
Hf ×2 at 0.0000 0.0000 0.7500; neighbours 18 Be at 2.66–2.86 Å, 5 Hf at 3.64–4.30 Å
Hf ×2 at 0.6667 0.3333 0.2500; neighbours 20 Be at 2.59–2.82 Å, 3 Hf at 4.30 Å
Be ×4 at 0.6667 0.3333 0.8943; neighbours 13 Be at 2.10–2.39 Å, 1 Hf at 2.59 Å
Be ×6 at 0.5000 0.0000 0.0000; neighbours 10 Be at 2.14–2.29 Å, 2 Hf at 2.82 Å
Be ×12 at 0.3771 0.0456 0.7500; neighbours 10 Be at 2.13–2.39 Å, 2 Hf at 2.66–2.68 Å
Be ×12 at 0.8353 0.6707 0.0123; neighbours 9 Be at 2.13–2.34 Å, 3 Hf at 2.74–2.86 Å
Volume 175.0 Å³ per formula unit, formation energy -0.235 eV/atom
Same arrangement of atoms: Gd2Ni17, Sm2Ni17, Eu2Ni17, Th2Ni17

### Zr3V4Fe2
Space group P-1 (No. 2), 18 atoms in the conventional cell
Cell: a = 5.060 Å, b = 5.098 Å, c = 12.615 Å, α = 89.10 °, β = 88.62 °, γ = 61.06 °
Zr ×2 at 0.1673 0.6616 0.7058; neighbours 8 V at 2.95–3.03 Å, 4 Fe at 3.00–3.04 Å, 4 Zr at 3.10–3.18 Å
Zr ×2 at 0.4938 0.0054 0.3783; neighbours 5 Fe at 2.91–3.04 Å, 7 V at 2.96–3.03 Å, 4 Zr at 3.07–3.16 Å
Zr ×2 at 0.8323 0.3334 0.0425; neighbours 9 V at 2.95–3.04 Å, 3 Fe at 3.03–3.07 Å, 4 Zr at 3.09–3.18 Å
V ×2 at 0.3314 0.3386 0.1686; neighbours 2 Fe at 2.54 Å, 4 V at 2.57–2.61 Å, 6 Zr at 2.95–3.03 Å
V ×2 at 0.1607 0.6757 0.3370; neighbours 3 Fe at 2.50–2.55 Å, 3 V at 2.57–2.61 Å, 6 Zr at 2.96–3.03 Å
V ×1 at 0.5000 0.0000 0.0000; neighbours 2 Fe at 2.54 Å, 4 V at 2.60 Å, 6 Zr at 2.97–3.02 Å
V ×1 at 0.5000 0.5000 0.5000; neighbours 4 Fe at 2.53–2.58 Å, 2 V at 2.57 Å, 6 Zr at 2.96–2.99 Å
V ×2 at 0.8320 0.8371 0.1682; neighbours 2 Fe at 2.53 Å, 4 V at 2.57–2.60 Å, 6 Zr at 2.97–3.04 Å
Fe ×1 at 0.0000 0.5000 0.5000; neighbours 4 V at 2.50–2.53 Å, 2 Fe at 2.55 Å, 6 Zr at 2.97–3.04 Å
Fe ×2 at 0.3324 0.8372 0.1685; neighbours 6 V at 2.53–2.55 Å, 6 Zr at 3.02–3.07 Å
Fe ×1 at 0.0000 0.0000 0.5000; neighbours 4 V at 2.52–2.58 Å, 2 Fe at 2.55 Å, 6 Zr at 2.91–3.01 Å
Volume 142.3 Å³ per formula unit, formation energy -0.165 eV/atom

### Be15Ta6Ni8
Space group Fm-3m (No. 225), 116 atoms in the conventional cell
Cell: a = 10.644 Å
Ta ×24 at 0.7979 0.0000 0.5000; neighbours 9 Be at 2.62–3.17 Å, 4 Ni at 2.62 Å, 4 Ta at 3.04 Å
Be ×32 at 0.8270 0.8270 0.3270; neighbours 6 Be at 2.18–2.32 Å, 3 Ni at 2.31 Å, 3 Ta at 2.62 Å
Be ×24 at 0.5000 0.2500 0.7500; neighbours 4 Be at 2.18 Å, 4 Ni at 2.32 Å, 4 Ta at 2.71 Å
Be ×4 at 0.0000 0.5000 0.5000; neighbours 8 Ni at 2.25 Å, 6 Ta at 3.17 Å
Ni ×32 at 0.6222 0.6222 0.1222; neighbours 7 Be at 2.25–2.32 Å, 3 Ni at 2.60 Å, 3 Ta at 2.62 Å
Volume 301.5 Å³ per formula unit, formation energy -0.404 eV/atom
Same arrangement of atoms: Be15Zr6Cu8

### YRh3Si2
Space group Imma (No. 74), 24 atoms in the conventional cell
Cell: a = 7.098 Å, b = 9.529 Å, c = 5.498 Å
Y ×4 at 0.5000 0.2500 0.7890; neighbours 12 Rh at 3.06–3.51 Å, 6 Si at 3.13–3.27 Å, 2 Y at 3.57 Å
Si ×8 at 0.5000 0.0784 0.3042; neighbours 6 Rh at 2.38–2.43 Å, 1 Si at 2.62 Å, 3 Y at 3.13–3.27 Å
Rh ×8 at 0.2150 0.0000 0.5000; neighbours 4 Si at 2.38–2.41 Å, 5 Rh at 2.76–3.05 Å, 4 Y at 3.06–3.51 Å
Rh ×4 at 0.2500 0.2500 0.2500; neighbours 4 Si at 2.43 Å, 6 Rh at 2.76–3.55 Å, 4 Y at 3.09–3.45 Å
Volume 93.0 Å³ per formula unit, formation energy -1.078 eV/atom

### TlBiP2S7
Space group P2_1/c (No. 14), 44 atoms in the conventional cell
Cell: a = 9.399 Å, b = 12.257 Å, c = 9.052 Å, β = 90.55 °
Tl ×4 at 0.8811 0.6894 0.8818; neighbours 8 S at 3.22–3.40 Å
Bi ×4 at 0.3383 0.6364 0.1231; neighbours 8 S at 2.77–3.35 Å
P ×4 at 0.7793 0.3972 0.5194; neighbours 4 S at 2.02–2.11 Å
P ×4 at 0.6801 0.9616 0.7011; neighbours 4 S at 2.01–2.12 Å
S ×4 at 0.5922 0.3271 0.5716; neighbours 1 P at 2.02 Å, 2 Bi at 2.87–3.00 Å
S ×4 at 0.6519 0.8035 0.6499; neighbours 1 P at 2.01 Å, 1 Bi at 3.05 Å, 2 Tl at 3.26–3.30 Å
S ×4 at 0.8371 0.4723 0.0756; neighbours 1 P at 2.04 Å, 1 Bi at 2.77 Å, 2 Tl at 3.22–3.33 Å
S ×4 at 0.1190 0.9461 0.7928; neighbours 1 P at 2.03 Å, 1 Bi at 2.77 Å, 1 Tl at 3.38 Å
S ×4 at 0.8869 0.2055 0.8868; neighbours 1 P at 2.02 Å, 1 Bi at 2.87 Å, 2 Tl at 3.27 Å
S ×4 at 0.2469 0.4470 0.5776; neighbours 2 P at 2.11 Å, 1 Tl at 3.40 Å
S ×4 at 0.4973 0.5546 0.8129; neighbours 1 P at 2.02 Å, 2 Bi at 2.86–3.35 Å
Volume 260.7 Å³ per formula unit, formation energy -0.351 eV/atom

### NaWSbO7
Space group Ima2 (No. 46), 40 atoms in the conventional cell
Cell: a = 7.121 Å, b = 9.963 Å, c = 7.598 Å
Na ×4 at 0.7500 0.2438 0.2394; neighbours 8 O at 2.49–2.60 Å
Sb ×4 at 0.5000 0.0000 0.4959; neighbours 6 O at 1.96 Å
W ×4 at 0.2500 0.2365 0.7840; neighbours 6 O at 1.75–2.32 Å
O ×4 at 0.7500 0.0795 0.9918; neighbours 2 Na at 2.49–2.60 Å
O ×8 at 0.5619 0.6286 0.1822; neighbours 1 W at 1.88 Å, 1 Sb at 1.96 Å, 1 Na at 2.60 Å
O ×4 at 0.2500 0.3238 0.5006; neighbours 2 W at 1.75–2.32 Å
O ×8 at 0.4386 0.1316 0.3138; neighbours 1 W at 1.89 Å, 1 Sb at 1.96 Å, 1 Na at 2.55 Å
O ×4 at 0.7500 0.4182 0.9963; neighbours 2 Sb at 1.96 Å, 2 Na at 2.53 Å
Volume 134.8 Å³ per formula unit, formation energy -1.554 eV/atom